Crystal structure (calculated, ±0.05 eV per atom)

### Fe3H26P8NO36
Space group C2/c (No. 15), 296 atoms in the conventional cell
Cell: a = 16.750 Å, b = 9.961 Å, c = 16.331 Å, β = 90.59 °
Fe ×8 at 0.2080 0.0497 0.7547; neighbours 6 O at 1.93–2.11 Å
Fe ×4 at 0.5000 0.1684 0.7500; neighbours 6 O at 1.93–2.11 Å
P ×8 at 0.6605 0.2577 0.6330; neighbours 3 O at 1.54–1.65 Å
P ×8 at 0.5582 0.4304 0.8618; neighbours 4 O at 1.51–1.61 Å
P ×8 at 0.6725 0.8212 0.6495; neighbours 4 O at 1.49–1.57 Å
P ×8 at 0.3635 0.0060 0.6358; neighbours 4 O at 1.50–1.60 Å
H ×8 at 0.3209 0.1735 0.4826; neighbours 1 O at 0.99 Å
H ×8 at 0.9044 0.9410 0.8351; neighbours 1 O at 1.04 Å
H ×8 at 0.5454 0.3400 0.9835; neighbours 1 O at 0.99 Å
H ×8 at 0.2234 0.0467 0.5701; neighbours 1 O at 0.99 Å
H ×8 at 0.6003 0.0048 0.6428; neighbours 1 O at 1.00 Å
H ×8 at 0.4355 0.1090 0.5410; neighbours 1 O at 0.98 Å
H ×8 at 0.2910 0.7666 0.6506; neighbours 1 O at 1.05 Å
H ×8 at 0.5186 0.6533 0.6769; neighbours 1 O at 0.99 Å
H ×8 at 0.4523 0.8625 0.7611; neighbours 1 N at 1.02 Å
H ×8 at 0.1913 0.0932 0.0348; neighbours 1 O at 0.99 Å
H ×8 at 0.1544 0.9527 0.9950; neighbours 1 O at 1.04 Å
H ×8 at 0.5691 0.2090 0.5065; neighbours 1 O at 0.97 Å
H ×8 at 0.5171 0.2003 0.4295; neighbours 1 O at 0.97 Å
N ×4 at 0.5000 0.8014 0.7500; neighbours 2 H at 1.02 Å, 2 O at 1.36 Å
O ×8 at 0.2549 0.2051 0.8280; neighbours 1 H at 1.05 Å, 1 P at 1.63 Å, 1 Fe at 2.10 Å
O ×8 at 0.1508 0.9010 0.6830; neighbours 1 H at 1.04 Å, 1 P at 1.65 Å, 1 Fe at 2.11 Å
O ×8 at 0.5963 0.1629 0.6679; neighbours 1 P at 1.54 Å, 1 Fe at 2.11 Å
O ×8 at 0.4796 0.7272 0.6827; neighbours 1 H at 0.99 Å, 1 N at 1.36 Å
O ×8 at 0.4447 0.2966 0.6814; neighbours 1 P at 1.51 Å, 1 Fe at 1.93 Å
O ×8 at 0.1239 0.0226 0.8337; neighbours 1 P at 1.51 Å, 1 Fe at 1.94 Å
O ×8 at 0.9772 0.9975 0.8646; neighbours 1 P at 1.51 Å
O ×8 at 0.5835 0.4002 0.9556; neighbours 1 H at 0.99 Å, 1 P at 1.61 Å
O ×8 at 0.2679 0.9089 0.8083; neighbours 1 P at 1.49 Å, 1 Fe at 1.93 Å
O ×8 at 0.6483 0.6975 0.6965; neighbours 1 P at 1.51 Å, 1 Fe at 2.01 Å
O ×8 at 0.7008 0.7730 0.5633; neighbours 1 H at 0.99 Å, 1 P at 1.57 Å
O ×8 at 0.5956 0.9066 0.6317; neighbours 1 H at 1.00 Å, 1 P at 1.57 Å
O ×8 at 0.2868 0.0737 0.6663; neighbours 1 P at 1.54 Å, 1 Fe at 1.98 Å
O ×8 at 0.4365 0.0243 0.6912; neighbours 1 P at 1.52 Å, 1 Fe at 2.02 Å
O ×8 at 0.3802 0.0852 0.5524; neighbours 1 H at 0.98 Å, 1 P at 1.60 Å
O ×8 at 0.3474 0.8620 0.6142; neighbours 1 P at 1.50 Å
O ×8 at 0.2046 0.9994 0.0199; neighbours 3 H at 0.99–1.04 Å
O ×8 at 0.5138 0.2091 0.4886; neighbours 2 H at 0.97 Å
Volume 681.1 Å³ per formula unit, formation energy -113.18 eV per formula unit